## Relaxed crystal structures (computed, from a machine-learned potential, ±0.07 eV/atom)

### Bi2B2O7
Space group P-1 (No. 2), 22 atoms in the conventional cell
Cell: a = 5.759 Å, b = 6.293 Å, c = 8.043 Å, α = 70.59 °, β = 72.85 °, γ = 71.13 °
Bi ×2 at 0.3151 0.2453 0.8705; neighbours 8 O at 2.23–2.86 Å
Bi ×2 at 0.7879 0.5388 0.6798; neighbours 6 O at 2.04–2.17 Å
B ×2 at 0.2694 0.7528 0.8918; neighbours 4 O at 1.44–1.51 Å
B ×2 at 0.8917 0.9917 0.7156; neighbours 3 O at 1.36–1.41 Å
O ×2 at 0.4321 0.8588 0.9250; neighbours 1 B at 1.44 Å, 2 Bi at 2.23–2.31 Å
O ×2 at 0.8321 0.4235 0.9456; neighbours 1 B at 1.51 Å, 3 Bi at 2.08–2.72 Å
O ×2 at 0.4047 0.6245 0.7499; neighbours 1 B at 1.50 Å, 2 Bi at 2.04–2.42 Å
O ×2 at 0.8654 0.8513 0.6286; neighbours 1 B at 1.36 Å, 1 Bi at 2.04 Å
O ×2 at 0.7187 0.2122 0.6967; neighbours 1 B at 1.41 Å, 2 Bi at 2.17–2.32 Å
O ×2 at 0.0480 0.9337 0.8319; neighbours 2 B at 1.37–1.49 Å, 1 Bi at 2.86 Å
O ×2 at 0.1737 0.3821 0.5987; neighbours 3 Bi at 2.09–2.35 Å
Volume 127.2 Å³ per formula unit, formation energy -1.677 eV/atom

---

### ReSbOF10
Space group C222 (No. 21), 52 atoms in the conventional cell
Cell: a = 10.593 Å, b = 11.579 Å, c = 6.495 Å
Re ×4 at 0.6968 0.0000 0.5000; neighbours 1 O at 1.65 Å, 5 F at 1.81–2.08 Å
Sb ×4 at 0.0000 0.8240 0.0000; neighbours 6 F at 1.85–2.04 Å
O ×4 at 0.1473 0.0000 0.5000; neighbours 1 Re at 1.65 Å
F ×8 at 0.8769 0.1624 0.2021; neighbours 1 Sb at 1.86 Å
F ×8 at 0.3300 0.8460 0.5010; neighbours 1 Re at 1.81 Å
F ×2 at 0.0000 0.5000 0.5000; neighbours 2 Re at 2.08 Å
F ×8 at 0.8758 0.8376 0.1999; neighbours 1 Sb at 1.85 Å
F ×8 at 0.3294 0.9995 0.2250; neighbours 1 Re at 1.81 Å
F ×2 at 0.0000 0.0000 0.0000; neighbours 2 Sb at 2.04 Å
F ×4 at 0.0000 0.6641 0.0000; neighbours 1 Sb at 1.85 Å
Volume 199.2 Å³ per formula unit, formation energy -2.179 eV/atom

---

### EuBi2Se4
Space group Pnma (No. 62), 28 atoms in the conventional cell
Cell: a = 12.664 Å, b = 4.146 Å, c = 15.160 Å
Eu ×4 at 0.7372 0.7500 0.8306; neighbours 8 Se at 3.11–3.59 Å
Bi ×4 at 0.5810 0.7500 0.0972; neighbours 6 Se at 2.80–3.05 Å
Bi ×4 at 0.5624 0.7500 0.6093; neighbours 6 Se at 2.90–2.96 Å
Se ×4 at 0.8687 0.7500 0.4556; neighbours 3 Bi at 2.80–3.05 Å, 2 Eu at 3.11 Å
Se ×4 at 0.7984 0.7500 0.1792; neighbours 3 Bi at 2.92–3.02 Å, 2 Eu at 3.13 Å
Se ×4 at 0.6008 0.7500 0.4207; neighbours 3 Bi at 2.90–2.96 Å, 2 Eu at 3.22 Å
Se ×4 at 0.4598 0.7500 0.7818; neighbours 3 Bi at 2.82–2.92 Å, 2 Eu at 3.29–3.59 Å
Volume 199.0 Å³ per formula unit, formation energy -0.871 eV/atom

---

### Er2Se3
Space group P-4m2 (No. 115), 5 atoms in the conventional cell
Cell: a = 3.920 Å, c = 7.936 Å
Er ×2 at 0.0000 0.5000 0.7628; neighbours 7 Se at 2.86–2.95 Å
Se ×2 at 0.5000 0.0000 0.8653; neighbours 5 Er at 2.89–2.95 Å
Se ×1 at 0.0000 0.0000 0.5000; neighbours 4 Er at 2.86 Å
Volume 122.0 Å³ per formula unit, formation energy -2.132 eV/atom

---

### NdTh
Space group R-3m (No. 166), 6 atoms in the conventional cell
Cell: a = 3.570 Å, c = 17.515 Å
Nd ×3 at 0.6667 0.3333 0.3333; neighbours 6 Nd at 3.57 Å, 12 Th at 3.57–5.05 Å
Th ×3 at 0.3333 0.6667 0.1667; neighbours 6 Th at 3.57 Å, 12 Nd at 3.57–5.05 Å
Volume 64.5 Å³ per formula unit, formation energy 0.002 eV/atom

---

### La2Si4CN6
Space group P1 (No. 1), 52 atoms in the conventional cell
Cell: a = 5.037 Å, b = 11.020 Å, c = 13.973 Å, α = 90.16 °, β = 93.47 °, γ = 90.04 °
La ×1 at 0.6816 0.1120 0.7531; neighbours 5 N at 2.43–3.39 Å
La ×1 at 0.1915 0.9027 0.5812; neighbours 6 N at 2.52–2.82 Å, 1 Si at 3.01 Å
La ×1 at 0.6963 0.5969 0.0832; neighbours 6 N at 2.51–2.84 Å, 1 Si at 3.01 Å
La ×1 at 0.1923 0.4198 0.9237; neighbours 6 N at 2.48–2.80 Å, 1 Si at 3.00 Å
La ×1 at 0.7181 0.5979 0.7458; neighbours 4 N at 2.43–2.52 Å, 1 Si at 2.94 Å
La ×1 at 0.6882 0.0804 0.4243; neighbours 6 N at 2.48–2.80 Å, 1 Si at 3.01 Å
La ×1 at 0.1788 0.3844 0.2527; neighbours 5 N at 2.43–3.29 Å
La ×1 at 0.2184 0.9057 0.2456; neighbours 4 N at 2.44–2.52 Å, 2 Si at 2.94–3.02 Å
Si ×1 at 0.6957 0.8809 0.0775; neighbours 2 N at 1.79 Å, 2 Si at 2.38–2.48 Å
Si ×1 at 0.6768 0.3634 0.4203; neighbours 2 N at 1.79 Å, 2 Si at 2.37–2.50 Å
Si ×1 at 0.1994 0.6579 0.4081; neighbours 3 N at 1.70–1.78 Å, 2 Si at 2.38–2.51 Å
Si ×1 at 0.2578 0.4366 0.6770; neighbours 2 N at 1.72–1.76 Å, 1 Si at 2.47 Å
Si ×1 at 0.0658 0.6857 0.9084; neighbours 3 N at 1.74–1.82 Å, 1 Si at 2.51 Å, 2 La at 2.94–3.00 Å
Si ×1 at 0.6847 0.5511 0.3200; neighbours 2 N at 1.74 Å, 1 Si at 2.50 Å
Si ×1 at 0.1183 0.1730 0.5986; neighbours 3 N at 1.74–1.86 Å, 1 Si at 2.52 Å, 1 La at 3.01 Å
Si ×1 at 0.1792 0.1367 0.9191; neighbours 2 N at 1.79 Å, 2 Si at 2.37–2.51 Å
Si ×1 at 0.6223 0.3268 0.0977; neighbours 3 N at 1.74–1.86 Å, 1 Si at 2.52 Å, 1 La at 3.01 Å
Si ×1 at 0.1888 0.9461 0.8202; neighbours 2 N at 1.74 Å, 1 Si at 2.51 Å
Si ×1 at 0.7037 0.8414 0.9104; neighbours 3 N at 1.70–1.78 Å, 2 Si at 2.38–2.51 Å
Si ×1 at 0.1907 0.6189 0.5755; neighbours 2 N at 1.80 Å, 2 Si at 2.38–2.47 Å
Si ×1 at 0.7594 0.0659 0.1776; neighbours 2 N at 1.72–1.77 Å, 1 Si at 2.48 Å, 1 La at 3.02 Å
Si ×1 at 0.2502 0.1731 0.0857; neighbours 3 N at 1.70–1.79 Å, 2 Si at 2.37–2.52 Å
Si ×1 at 0.5619 0.8138 0.4067; neighbours 3 N at 1.74–1.83 Å, 1 Si at 2.51 Å, 2 La at 2.94–3.01 Å
Si ×1 at 0.7489 0.3279 0.5868; neighbours 3 N at 1.70–1.79 Å, 2 Si at 2.37–2.52 Å
C ×1 at 0.6941 0.7589 0.5830; neighbours 3 N at 1.35–1.39 Å
C ×1 at 0.1990 0.7410 0.0847; neighbours 3 N at 1.35–1.39 Å
C ×1 at 0.6848 0.2767 0.9163; neighbours 3 N at 1.35–1.39 Å
C ×1 at 0.1812 0.2231 0.4175; neighbours 3 N at 1.35–1.39 Å
N ×1 at 0.2008 0.8191 0.4118; neighbours 2 Si at 1.78–1.83 Å, 2 La at 2.52–2.54 Å
N ×1 at 0.5325 0.9199 0.8219; neighbours 2 Si at 1.70–1.75 Å, 1 La at 2.46 Å
N ×1 at 0.0963 0.3302 0.6039; neighbours 3 Si at 1.72–1.75 Å
N ×1 at 0.5463 0.6567 0.3952; neighbours 3 Si at 1.74–1.77 Å
N ×1 at 0.2620 0.3351 0.0872; neighbours 2 Si at 1.79–1.81 Å, 2 La at 2.43–2.48 Å
N ×1 at 0.9696 0.7849 0.1169; neighbours 1 C at 1.35 Å, 1 Si at 1.80 Å, 2 La at 2.51 Å
N ×1 at 0.5976 0.1694 0.1025; neighbours 3 Si at 1.72–1.75 Å
N ×1 at 0.0503 0.8428 0.8970; neighbours 3 Si at 1.74–1.77 Å
N ×1 at 0.0281 0.5777 0.3200; neighbours 2 Si at 1.70–1.75 Å, 1 La at 2.46 Å
N ×1 at 0.4101 0.2642 0.3819; neighbours 1 C at 1.36 Å, 1 Si at 1.79 Å, 2 La at 2.48–2.52 Å
N ×1 at 0.9287 0.7117 0.6176; neighbours 1 C at 1.35 Å, 1 Si at 1.80 Å, 2 La at 2.48–2.55 Å
N ×1 at 0.4332 0.7888 0.1196; neighbours 1 C at 1.35 Å, 1 Si at 1.79 Å, 2 La at 2.48–2.56 Å
N ×1 at 0.7573 0.1659 0.5882; neighbours 2 Si at 1.79–1.82 Å, 2 La at 2.43–2.48 Å
N ×1 at 0.7051 0.6803 0.9142; neighbours 2 Si at 1.78–1.82 Å, 2 La at 2.52 Å
N ×1 at 0.6899 0.8618 0.5258; neighbours 1 C at 1.39 Å, 1 Si at 1.82 Å, 3 La at 2.64–2.80 Å
N ×1 at 0.9133 0.2356 0.8802; neighbours 1 C at 1.36 Å, 1 Si at 1.79 Å, 2 La at 2.47–2.52 Å
N ×1 at 0.9471 0.2713 0.3846; neighbours 1 C at 1.35 Å, 1 Si at 1.79 Å, 2 La at 2.55 Å
N ×1 at 0.1944 0.1216 0.4766; neighbours 1 C at 1.39 Å, 1 Si at 1.86 Å, 3 La at 2.65–2.82 Å
N ×1 at 0.5995 0.4017 0.6758; neighbours 2 Si at 1.70–1.76 Å, 2 La at 2.43–3.39 Å
N ×1 at 0.4650 0.7151 0.6154; neighbours 1 C at 1.35 Å, 1 Si at 1.80 Å, 2 La at 2.52 Å
N ×1 at 0.4505 0.2281 0.8835; neighbours 1 C at 1.35 Å, 1 Si at 1.79 Å, 2 La at 2.56 Å
N ×1 at 0.6990 0.3780 0.9759; neighbours 1 C at 1.39 Å, 1 Si at 1.86 Å, 3 La at 2.65–2.84 Å
N ×1 at 0.1950 0.6381 0.0272; neighbours 1 C at 1.39 Å, 1 Si at 1.82 Å, 3 La at 2.64–2.80 Å
N ×1 at 0.1003 0.1029 0.1762; neighbours 2 Si at 1.70–1.77 Å, 2 La at 2.44–3.29 Å
Volume 193.5 Å³ per formula unit, formation energy -0.625 eV/atom

---

### PrCu5In
Space group Pnma (No. 62), 28 atoms in the conventional cell
Cell: a = 8.297 Å, b = 5.024 Å, c = 10.546 Å
Pr ×4 at 0.2561 0.7500 0.0593; neighbours 15 Cu at 2.92–3.36 Å, 4 In at 3.30–3.38 Å, 4 Pr at 4.92–5.02 Å
In ×4 at 0.1403 0.7500 0.3604; neighbours 10 Cu at 2.65–3.03 Å, 4 Pr at 3.30–3.38 Å
Cu ×4 at 0.3186 0.7500 0.7447; neighbours 7 Cu at 2.49–2.62 Å, 2 In at 2.81 Å, 3 Pr at 3.24–3.36 Å
Cu ×8 at 0.0682 0.4993 0.8109; neighbours 7 Cu at 2.49–2.55 Å, 2 In at 2.77–2.80 Å, 3 Pr at 3.27–3.30 Å
Cu ×4 at 0.0583 0.7500 0.6035; neighbours 5 Cu at 2.53–3.10 Å, 3 In at 2.65–3.03 Å, 3 Pr at 2.98–3.04 Å
Cu ×4 at 0.4154 0.7500 0.5160; neighbours 8 Cu at 2.50–3.10 Å, 1 In at 2.81 Å, 3 Pr at 2.92 Å
Volume 109.9 Å³ per formula unit, formation energy -0.275 eV/atom

---

### PrNdAl6
Space group P-6m2 (No. 187), 8 atoms in the conventional cell
Cell: a = 6.451 Å, c = 4.592 Å
Pr ×1 at 0.6667 0.3333 0.0000; neighbours 12 Al at 3.13–3.24 Å, 6 Nd at 4.38 Å, 2 Pr at 4.59 Å
Nd ×1 at 0.0000 0.0000 0.5000; neighbours 12 Al at 3.13–3.24 Å, 6 Pr at 4.38 Å, 2 Nd at 4.59 Å
Al ×3 at 0.0483 0.5241 0.5000; neighbours 6 Al at 2.76–2.80 Å, 2 Pr at 3.13 Å, 2 Nd at 3.24 Å
Al ×3 at 0.6192 0.8096 0.0000; neighbours 6 Al at 2.77–2.80 Å, 2 Nd at 3.13 Å, 2 Pr at 3.24 Å
Volume 165.5 Å³ per formula unit, formation energy -0.499 eV/atom